Crystal structures (computed, ±0.03 eV/atom)

Mn3As2O14
Space group P1 (No. 1), 19 atoms in the conventional cell
Cell: a = 5.313 Å, b = 5.315 Å, c = 9.356 Å, α = 91.54 °, β = 97.08 °, γ = 114.98 °
Mn ×1 at 0.7843 0.6073 0.4829; neighbours 6 O at 1.58–2.10 Å
Mn ×1 at 0.9854 0.0038 0.0010; neighbours 6 O at 1.80–1.94 Å
Mn ×1 at 0.4857 0.5026 0.9995; neighbours 6 O at 1.80–1.94 Å
As ×1 at 0.9103 0.4907 0.7995; neighbours 4 O at 1.66–1.75 Å
As ×1 at 0.0665 0.5207 0.2032; neighbours 4 O at 1.65–1.77 Å
O ×1 at 0.0873 0.8315 0.8528; neighbours 1 As at 1.68 Å, 1 Mn at 1.89 Å
O ×1 at 0.8930 0.1786 0.1527; neighbours 1 As at 1.68 Å, 1 Mn at 1.90 Å
O ×1 at 0.1033 0.3375 0.8982; neighbours 1 As at 1.75 Å, 2 Mn at 1.94 Å
O ×1 at 0.8667 0.6672 0.1009; neighbours 1 As at 1.77 Å, 2 Mn at 1.94 Å
O ×1 at 0.5895 0.3395 0.8474; neighbours 1 As at 1.67 Å, 1 Mn at 1.90 Å
O ×1 at 0.3830 0.6695 0.1500; neighbours 1 As at 1.67 Å, 1 Mn at 1.90 Å
O ×1 at 0.9194 0.4189 0.6265; neighbours 1 As at 1.66 Å, 1 Mn at 1.94 Å
O ×1 at 0.0884 0.6077 0.3764; neighbours 1 As at 1.65 Å, 1 Mn at 2.00 Å
O ×1 at 0.6216 0.8341 0.9197; neighbours 2 Mn at 1.80–1.82 Å
O ×1 at 0.3538 0.1763 0.0802; neighbours 2 Mn at 1.80–1.82 Å
O ×1 at 0.6436 0.7280 0.6050; neighbours 1 Mn at 1.69 Å
O ×1 at 0.7916 0.9029 0.4053; neighbours 1 Mn at 1.74 Å
O ×1 at 0.1506 0.9631 0.5656; neighbours 1 Mn at 2.10 Å
O ×1 at 0.5440 0.3460 0.3891; neighbours 1 Mn at 1.58 Å
Volume 236.7 Å³ per formula unit, formation energy -0.976 eV/atom

Mn2As2O7
Space group C2 (No. 5), 22 atoms in the conventional cell
Cell: a = 6.732 Å, b = 8.739 Å, c = 4.790 Å, β = 102.53 °
Mn ×2 at 0.5000 0.8070 0.5000; neighbours 6 O at 2.13–2.32 Å
Mn ×2 at 0.5000 0.1927 0.5000; neighbours 6 O at 2.12–2.22 Å
As ×4 at 0.7702 0.0042 0.0939; neighbours 4 O at 1.66–1.72 Å
O ×4 at 0.7594 0.1619 0.2874; neighbours 1 As at 1.67 Å, 2 Mn at 2.13–2.22 Å
O ×4 at 0.7723 0.8441 0.2826; neighbours 1 As at 1.66 Å, 2 Mn at 2.12–2.32 Å
O ×4 at 0.6056 0.9992 0.7789; neighbours 1 As at 1.67 Å, 2 Mn at 2.17 Å
O ×2 at 0.5000 0.5286 0.0000; neighbours 2 As at 1.72 Å
Volume 137.5 Å³ per formula unit, formation energy -1.824 eV/atom

Mn2As2O7
Space group P1 (No. 1), 11 atoms in the conventional cell
Cell: a = 4.791 Å, b = 5.514 Å, c = 5.514 Å, α = 104.78 °, β = 97.61 °, γ = 97.61 °
Mn ×1 at 0.5037 0.6956 0.3070; neighbours 6 O at 2.13–2.32 Å
Mn ×1 at 0.5039 0.3097 0.6927; neighbours 6 O at 2.12–2.22 Å
As ×1 at 0.9102 0.2285 0.2338; neighbours 4 O at 1.66–1.71 Å
As ×1 at 0.0982 0.7685 0.7740; neighbours 4 O at 1.66–1.72 Å
O ×1 at 0.7166 0.0811 0.4020; neighbours 1 As at 1.67 Å, 2 Mn at 2.13–2.22 Å
O ×1 at 0.7212 0.3865 0.0719; neighbours 1 As at 1.66 Å, 2 Mn at 2.12–2.32 Å
O ×1 at 0.2868 0.9304 0.6157; neighbours 1 As at 1.66 Å, 2 Mn at 2.12–2.31 Å
O ×1 at 0.2911 0.5998 0.9213; neighbours 1 As at 1.67 Å, 2 Mn at 2.13–2.22 Å
O ×1 at 0.2246 0.3985 0.3944; neighbours 1 As at 1.67 Å, 2 Mn at 2.17 Å
O ×1 at 0.7823 0.6097 0.6056; neighbours 1 As at 1.67 Å, 2 Mn at 2.17 Å
O ×1 at 0.0071 0.9760 0.0285; neighbours 2 As at 1.71 Å
Volume 137.5 Å³ per formula unit, formation energy -1.824 eV/atom

MnAsO5
Space group P2_1 (No. 4), 56 atoms in the conventional cell
Cell: a = 6.251 Å, b = 14.619 Å, c = 7.369 Å, β = 96.10 °
Mn ×2 at 0.7592 0.4492 0.5384; neighbours 6 O at 1.62–2.24 Å
Mn ×2 at 0.4689 0.5506 0.8114; neighbours 6 O at 1.62–2.21 Å
Mn ×2 at 0.2251 0.4250 0.0731; neighbours 6 O at 1.61–2.09 Å
Mn ×2 at 0.0061 0.5758 0.2765; neighbours 6 O at 1.61–2.09 Å
As ×2 at 0.2398 0.3978 0.5007; neighbours 4 O at 1.63–1.77 Å
As ×2 at 0.9859 0.6014 0.8475; neighbours 4 O at 1.62–1.78 Å
As ×2 at 0.7356 0.3801 0.1199; neighbours 4 O at 1.61–1.75 Å
As ×2 at 0.4937 0.6217 0.2292; neighbours 4 O at 1.62–1.76 Å
O ×2 at 0.1664 0.3177 0.6351; neighbours 1 As at 1.63 Å
O ×2 at 0.0427 0.6785 0.7015; neighbours 1 As at 1.62 Å
O ×2 at 0.4621 0.4587 0.5932; neighbours 1 As at 1.73 Å, 2 Mn at 1.95–2.09 Å
O ×2 at 0.7634 0.5381 0.7603; neighbours 1 As at 1.74 Å, 2 Mn at 1.93–2.09 Å
O ×2 at 0.0385 0.4838 0.4840; neighbours 1 As at 1.77 Å, 2 Mn at 1.90–2.03 Å
O ×2 at 0.1900 0.5162 0.8652; neighbours 1 As at 1.78 Å, 2 Mn at 1.90–2.03 Å
O ×2 at 0.2719 0.3597 0.2891; neighbours 1 As at 1.69 Å, 1 Mn at 1.85 Å
O ×2 at 0.9551 0.6389 0.0591; neighbours 1 As at 1.68 Å, 1 Mn at 1.85 Å
O ×2 at 0.7096 0.3700 0.3463; neighbours 1 As at 1.70 Å, 1 Mn at 1.83 Å
O ×2 at 0.5203 0.6307 0.0020; neighbours 1 As at 1.70 Å, 1 Mn at 1.83 Å
O ×2 at 0.5161 0.4415 0.0201; neighbours 1 As at 1.74 Å, 2 Mn at 1.92–2.21 Å
O ×2 at 0.7130 0.5616 0.3315; neighbours 1 As at 1.73 Å, 2 Mn at 1.93–2.24 Å
O ×2 at 0.9457 0.4593 0.1144; neighbours 1 As at 1.75 Å, 2 Mn at 1.87–2.09 Å
O ×2 at 0.2856 0.5413 0.2355; neighbours 1 As at 1.76 Å, 2 Mn at 1.87–2.09 Å
O ×2 at 0.7832 0.2890 0.0083; neighbours 1 As at 1.61 Å
O ×2 at 0.4388 0.7139 0.3360; neighbours 1 As at 1.62 Å
O ×2 at 0.8425 0.3683 0.6785; neighbours 1 Mn at 1.62 Å
O ×2 at 0.3881 0.6315 0.6704; neighbours 1 Mn at 1.62 Å
O ×2 at 0.1561 0.3336 0.9593; neighbours 1 Mn at 1.61 Å
O ×2 at 0.0820 0.6669 0.3883; neighbours 1 Mn at 1.61 Å
Volume 83.7 Å³ per formula unit, formation energy -1.182 eV/atom

Mn5As2O12
Space group P2_1 (No. 4), 76 atoms in the conventional cell
Cell: a = 5.382 Å, b = 9.105 Å, c = 17.521 Å, β = 91.10 °
Mn ×2 at 0.7999 0.7799 0.3088; neighbours 5 O at 1.83–2.07 Å
Mn ×2 at 0.7039 0.2108 0.8045; neighbours 5 O at 2.10–2.27 Å
Mn ×2 at 0.5407 0.6154 0.7346; neighbours 6 O at 2.03–2.48 Å
Mn ×2 at 0.9667 0.3692 0.2212; neighbours 6 O at 1.86–2.52 Å
Mn ×2 at 0.5584 0.6491 0.5450; neighbours 6 O at 1.86–2.43 Å
Mn ×2 at 0.9408 0.3566 0.0414; neighbours 6 O at 1.85–2.20 Å
Mn ×2 at 0.0571 0.6332 0.6379; neighbours 6 O at 1.86–2.29 Å
Mn ×2 at 0.4529 0.3662 0.1371; neighbours 6 O at 1.87–2.29 Å
Mn ×2 at 0.1554 0.4206 0.4848; neighbours 6 O at 1.81–2.52 Å
Mn ×2 at 0.3587 0.5867 0.9893; neighbours 6 O at 1.81–2.41 Å
As ×2 at 0.6443 0.4618 0.3837; neighbours 4 O at 1.67–1.71 Å
As ×2 at 0.8741 0.5408 0.8868; neighbours 4 O at 1.68–1.70 Å
As ×2 at 0.6825 0.3294 0.6101; neighbours 4 O at 1.67–1.71 Å
As ×2 at 0.8112 0.6726 0.1123; neighbours 4 O at 1.67–1.72 Å
O ×2 at 0.2165 0.4805 0.7002; neighbours 3 Mn at 1.83–2.21 Å
O ×2 at 0.2645 0.4818 0.2051; neighbours 3 Mn at 1.90–2.10 Å
O ×2 at 0.8585 0.7440 0.5643; neighbours 3 Mn at 1.82–1.94 Å
O ×2 at 0.6409 0.2639 0.0596; neighbours 3 Mn at 1.83–1.95 Å
O ×2 at 0.8915 0.7247 0.7168; neighbours 3 Mn at 1.86–2.16 Å
O ×2 at 0.6505 0.2775 0.2128; neighbours 3 Mn at 1.87–2.03 Å
O ×2 at 0.2389 0.5682 0.5498; neighbours 3 Mn at 1.81–1.94 Å
O ×2 at 0.2585 0.4375 0.0497; neighbours 3 Mn at 1.81–1.95 Å
O ×2 at 0.9807 0.2865 0.5978; neighbours 1 As at 1.67 Å, 2 Mn at 2.00–2.52 Å
O ×2 at 0.5097 0.6977 0.0920; neighbours 1 As at 1.67 Å, 2 Mn at 2.17–2.20 Å
O ×2 at 0.6828 0.5149 0.6245; neighbours 1 As at 1.71 Å, 3 Mn at 1.96–2.29 Å
O ×2 at 0.8250 0.4861 0.1284; neighbours 1 As at 1.72 Å, 3 Mn at 2.04–2.29 Å
O ×2 at 0.4733 0.2930 0.5398; neighbours 1 As at 1.69 Å, 2 Mn at 1.99–2.27 Å
O ×2 at 0.0246 0.7179 0.0481; neighbours 1 As at 1.67 Å, 2 Mn at 2.03–2.41 Å
O ×2 at 0.5743 0.2639 0.6933; neighbours 1 As at 1.69 Å, 2 Mn at 2.02–2.11 Å
O ×2 at 0.9010 0.7433 0.1973; neighbours 1 As at 1.68 Å, 2 Mn at 2.07–2.15 Å
O ×2 at 0.6285 0.2789 0.3672; neighbours 1 As at 1.69 Å, 3 Mn at 2.15–2.48 Å
O ×2 at 0.8713 0.7251 0.8733; neighbours 1 As at 1.70 Å, 3 Mn at 2.15–2.30 Å
O ×2 at 0.8088 0.4881 0.4670; neighbours 1 As at 1.71 Å, 2 Mn at 1.98–2.43 Å
O ×2 at 0.7213 0.5089 0.9695; neighbours 1 As at 1.70 Å, 2 Mn at 2.11–2.20 Å
O ×2 at 0.7877 0.5529 0.3127; neighbours 1 As at 1.69 Å, 2 Mn at 2.07–2.52 Å
O ×2 at 0.7197 0.4596 0.8142; neighbours 1 As at 1.68 Å, 2 Mn at 2.20–2.27 Å
O ×2 at 0.3593 0.5208 0.4048; neighbours 1 As at 1.67 Å, 1 Mn at 2.01 Å
O ×2 at 0.1707 0.4920 0.9042; neighbours 1 As at 1.68 Å, 1 Mn at 1.98 Å
Volume 214.6 Å³ per formula unit, formation energy -1.799 eV/atom

Pb3MnAs3O9
Space group Pc (No. 7), 32 atoms in the conventional cell
Cell: a = 7.170 Å, b = 6.541 Å, c = 12.432 Å, β = 120.22 °
Mn ×2 at 0.4601 0.4875 0.9542; neighbours 6 O at 1.93–2.20 Å
As ×2 at 0.5081 0.3034 0.2186; neighbours 3 O at 1.78 Å
As ×2 at 0.9360 0.3827 0.7003; neighbours 3 O at 1.74–1.78 Å
As ×2 at 0.6281 0.9781 0.5145; neighbours 3 O at 1.72–1.84 Å
Pb ×2 at 0.9793 0.6480 0.4869; neighbours 7 O at 2.31–2.92 Å
Pb ×2 at 0.1087 0.8748 0.8022; neighbours 4 O at 2.22–2.82 Å
Pb ×2 at 0.4266 0.7986 0.2050; neighbours 6 O at 2.23–2.84 Å
O ×2 at 0.5392 0.5017 0.3265; neighbours 1 As at 1.80 Å, 1 Mn at 1.94 Å, 2 Pb at 2.34–2.92 Å
O ×2 at 0.2503 0.1966 0.1760; neighbours 1 As at 1.79 Å, 3 Pb at 2.30–2.84 Å
O ×2 at 0.4099 0.4804 0.0927; neighbours 1 As at 1.78 Å, 1 Mn at 1.93 Å, 2 Pb at 2.48–2.81 Å
O ×2 at 0.1192 0.5375 0.8274; neighbours 1 As at 1.78 Å, 1 Mn at 2.16 Å, 2 Pb at 2.22–2.90 Å
O ×2 at 0.0884 0.3075 0.6340; neighbours 1 As at 1.74 Å, 2 Pb at 2.23–2.74 Å
O ×2 at 0.7977 0.5820 0.5923; neighbours 1 As at 1.77 Å, 1 Mn at 2.20 Å, 1 Pb at 2.31 Å
O ×2 at 0.4071 0.8064 0.4219; neighbours 1 As at 1.81 Å, 1 Mn at 1.96 Å, 2 Pb at 2.77–2.82 Å
O ×2 at 0.4565 0.7937 0.9536; neighbours 1 As at 1.84 Å, 1 Mn at 2.00 Å, 1 Pb at 2.31 Å
O ×2 at 0.7528 0.9522 0.4274; neighbours 1 As at 1.72 Å, 2 Pb at 2.44–2.76 Å
Volume 251.9 Å³ per formula unit, formation energy -1.422 eV/atom

Mn7SbAsO12
Space group Imma (No. 74), 84 atoms in the conventional cell
Cell: a = 6.088 Å, b = 18.935 Å, c = 8.774 Å
Mn ×8 at 0.5000 0.5739 0.8680; neighbours 4 O at 2.02–2.12 Å
Mn ×8 at 0.7500 0.5927 0.2500; neighbours 6 O at 2.15–2.25 Å
Mn ×8 at 0.0000 0.6662 0.9753; neighbours 6 O at 2.12–2.28 Å
Mn ×4 at 0.7500 0.7500 0.2500; neighbours 6 O at 2.15–2.30 Å
Sb ×4 at 0.5000 0.5000 0.5000; neighbours 6 O at 1.98 Å
As ×4 at 0.0000 0.7500 0.6201; neighbours 4 O at 1.69 Å
O ×8 at 0.5000 0.5097 0.2758; neighbours 1 Sb at 1.98 Å, 3 Mn at 2.02–2.20 Å
O ×8 at 0.5000 0.6712 0.2829; neighbours 5 Mn at 2.12–2.15 Å
O ×8 at 0.2693 0.7500 0.9885; neighbours 1 As at 1.70 Å, 3 Mn at 2.28 Å
O ×8 at 0.0000 0.8234 0.7294; neighbours 1 As at 1.69 Å, 2 Mn at 2.12–2.17 Å
O ×16 at 0.7773 0.5768 0.9961; neighbours 1 Sb at 1.99 Å, 3 Mn at 2.03–2.25 Å
Volume 252.8 Å³ per formula unit, formation energy -1.996 eV/atom

Zn4Mn7Si2As2O24
Space group Cmce (No. 64), 156 atoms in the conventional cell
Cell: a = 17.496 Å, b = 8.575 Å, c = 11.342 Å
Mn ×4 at 0.5000 0.5000 0.5000; neighbours 6 O at 1.91–2.29 Å
Mn ×8 at 0.8364 0.0000 0.5000; neighbours 6 O at 1.88–2.05 Å
Mn ×16 at 0.9080 0.7498 0.6330; neighbours 6 O at 1.85–2.29 Å
Zn ×16 at 0.8250 0.3616 0.6120; neighbours 4 O at 1.90–2.03 Å
Si ×8 at 0.7500 0.6157 0.7500; neighbours 4 O at 1.62–1.64 Å
As ×8 at 0.5000 0.8815 0.6316; neighbours 4 O at 1.68–1.72 Å
O ×8 at 0.5000 0.2333 0.4903; neighbours 1 As at 1.70 Å, 3 Mn at 2.29 Å
O ×16 at 0.9207 0.4924 0.6304; neighbours 1 As at 1.68 Å, 1 Zn at 2.03 Å, 1 Mn at 2.22 Å
O ×16 at 0.7540 0.0132 0.6280; neighbours 1 Si at 1.64 Å, 1 Zn at 1.91 Å, 1 Mn at 2.05 Å
O ×8 at 0.5000 0.2647 0.7449; neighbours 1 As at 1.72 Å, 2 Mn at 2.05 Å
O ×16 at 0.8263 0.7224 0.7531; neighbours 1 Si at 1.62 Å, 1 Zn at 1.94 Å, 1 Mn at 1.99 Å
O ×16 at 0.8358 0.7793 0.5165; neighbours 2 Mn at 1.85–1.90 Å, 1 Zn at 1.90 Å
O ×16 at 0.9171 0.9779 0.6080; neighbours 3 Mn at 1.88–1.98 Å
Volume 425.4 Å³ per formula unit, formation energy -2.016 eV/atom